# Crystal structures (computed, machine-learned potential, ±0.05 eV per atom)

### Mg2Ga
Space group C2/m (No. 12), 12 atoms in the conventional cell
Cell: a = 11.739 Å, b = 3.151 Å, c = 6.911 Å, β = 107.07 °
Mg ×4 at 0.6937 0.0000 0.6447; neighbours 3 Ga at 2.86–2.92 Å, 9 Mg at 3.13–3.19 Å
Mg ×4 at 0.9758 0.0000 0.7260; neighbours 4 Ga at 2.91–2.98 Å, 8 Mg at 3.15–3.34 Å
Ga ×4 at 0.8517 0.5000 0.9703; neighbours 7 Mg at 2.86–2.98 Å, 2 Ga at 2.99 Å
Volume 61.1 Å³ per formula unit, formation energy -0.20 eV per formula unit

### Mg3Ga
Space group P6_3/mmc (No. 194), 8 atoms in the conventional cell
Cell: a = 6.145 Å, c = 4.944 Å
Mg ×6 at 0.8308 0.1692 0.2500; neighbours 8 Mg at 3.03–3.12 Å, 4 Ga at 3.03–3.07 Å
Ga ×2 at 0.3333 0.6667 0.2500; neighbours 12 Mg at 3.03–3.07 Å
Volume 80.8 Å³ per formula unit, formation energy -0.34 eV per formula unit

### MgGa
Space group C2 (No. 5), 12 atoms in the conventional cell
Cell: a = 8.978 Å, b = 5.175 Å, c = 5.536 Å, β = 116.27 °
Mg ×2 at 0.0000 0.3377 0.5000; neighbours 8 Ga at 2.89–3.02 Å, 4 Mg at 3.07–3.14 Å
Mg ×4 at 0.8321 0.0010 0.9941; neighbours 7 Ga at 2.85–3.16 Å, 5 Mg at 2.99–3.14 Å
Ga ×4 at 0.6632 0.3302 0.4919; neighbours 7 Mg at 2.85–3.16 Å, 4 Ga at 2.97–3.00 Å
Ga ×2 at 0.5000 0.9996 0.0000; neighbours 8 Mg at 2.89–3.00 Å, 2 Ga at 2.99 Å
Volume 38.4 Å³ per formula unit, formation energy -0.16 eV per formula unit


# Crystal structure (±0.05 eV/atom)

MgGa
Space group Fm-3m (No. 225), 8 atoms in the conventional cell
Cell: a = 5.617 Å
Mg ×4 at 0.0000 0.0000 0.0000
Ga ×4 at 0.5000 0.5000 0.5000
Volume 44.3 Å³ per formula unit, formation energy 0.178 eV/atom
Same arrangement of atoms: AgN, RbS, InSb, LiCl